## Ternary oxides from Sb2O5 and oxides of the 3d metals (computed, ±0.15 eV)

Mn: reaction MnO + Sb2O5 ⟶ MnSb2O6; energy per formula unit of product -1.66 eV; change in volume 4.5 %. Co: reaction CoO + Sb2O5 ⟶ CoSb2O6; energy per formula unit of product -1.73 eV; change in volume -2.4 %. Ni: reaction NiO + Sb2O5 ⟶ NiSb2O6; energy per formula unit of product -1.61 eV; change in volume 2.0 %. Cu: reaction CuO + Sb2O5 ⟶ CuSb2O6; energy per formula unit of product -1.06 eV; change in volume -0.3 %. Zn: reaction ZnO + Sb2O5 ⟶ ZnSb2O6; energy per formula unit of product -1.35 eV; change in volume -2.0 %.